Crystal structure (calculated, machine-learned potential, ±0.05 eV/atom)

### Mg14CeZr
Space group Amm2 (No. 38), 32 atoms in the conventional cell
Cell: a = 10.410 Å, b = 6.235 Å, c = 11.553 Å
Ce ×2 at 0.5000 0.0000 0.6768
Mg ×2 at 0.0000 0.5000 0.6691
Mg ×2 at 0.0000 0.0000 0.6686
Mg ×4 at 0.5000 0.7511 0.4238
Mg ×4 at 0.0000 0.7524 0.4186
Mg ×8 at 0.2455 0.7478 0.5792
Mg ×4 at 0.2566 0.0000 0.3260
Mg ×4 at 0.2407 0.5000 0.3336
Zr ×2 at 0.5000 0.5000 0.6645
Volume 374.9 Å³ per formula unit, formation energy 0.036 eV/atom

Crystal structure (±0.7 kcal/mol per atom)

### MoW2Te2S4
Space group P3m1 (No. 156), 9 atoms in the conventional cell
Cell: a = 3.264 Å, c = 29.125 Å
Te ×1 at 0.3333 0.6667 0.4121
Te ×1 at 0.3333 0.6667 0.2810
Mo ×1 at 0.3333 0.6667 0.1192
W ×1 at 0.3333 0.6667 0.5752
W ×1 at 0.6667 0.3333 0.3466
S ×1 at 0.6667 0.3333 0.0668
S ×1 at 0.6667 0.3333 0.5225
S ×1 at 0.6667 0.3333 0.1717
S ×1 at 0.6667 0.3333 0.6277
Volume 268.7 Å³ per formula unit, formation energy −117 kcal/mol